Relaxed crystal structures (computed, from a machine-learned potential, ±3 kJ/mol per atom)

### CuMo3I7
Space group Pbca (No. 61), 88 atoms in the conventional cell
Cell: a = 10.433 Å, b = 16.970 Å, c = 16.061 Å
Cu ×8 at 0.8721 0.2918 0.7165; neighbours 3 I at 2.51–2.55 Å
Mo ×8 at 0.1518 0.4516 0.9614; neighbours 4 Mo at 2.66 Å, 5 I at 2.76–2.87 Å
Mo ×8 at 0.9011 0.4270 0.9395; neighbours 4 Mo at 2.66 Å, 5 I at 2.76–2.84 Å
Mo ×8 at 0.9989 0.4319 0.0930; neighbours 4 Mo at 2.66 Å, 5 I at 2.77–2.86 Å
I ×8 at 0.0573 0.4434 0.8013; neighbours 3 Mo at 2.76–2.77 Å
I ×8 at 0.0528 0.3035 0.9926; neighbours 3 Mo at 2.76 Å
I ×8 at 0.7382 0.4028 0.0742; neighbours 3 Mo at 2.78 Å
I ×8 at 0.7411 0.5455 0.8808; neighbours 3 Mo at 2.77 Å
I ×8 at 0.0008 0.3342 0.2381; neighbours 1 Cu at 2.55 Å, 1 Mo at 2.86 Å
I ×8 at 0.3868 0.3793 0.9094; neighbours 1 Cu at 2.51 Å, 1 Mo at 2.87 Å
I ×8 at 0.7495 0.3162 0.8513; neighbours 1 Cu at 2.55 Å, 1 Mo at 2.84 Å
Volume 355.5 Å³ per formula unit, formation energy -437 kJ/mol

---

### LiSr4Mn2Ga2O10
Space group Cm (No. 8), 38 atoms in the conventional cell
Cell: a = 7.836 Å, b = 8.460 Å, c = 8.728 Å, β = 116.45 °
Sr ×4 at 0.3455 0.7013 0.2145; neighbours 8 O at 2.47–3.33 Å
Sr ×4 at 0.6408 0.2728 0.7858; neighbours 9 O at 2.51–3.33 Å
Li ×2 at 0.4252 0.0000 0.2589; neighbours 4 O at 1.80–2.26 Å
Mn ×2 at 0.4874 0.0000 0.9792; neighbours 6 O at 1.89–2.62 Å
Mn ×2 at 0.9992 0.0000 0.9976; neighbours 6 O at 2.05–2.29 Å
Ga ×2 at 0.6923 0.0000 0.5230; neighbours 4 O at 1.77–1.93 Å
Ga ×2 at 0.3181 0.0000 0.5014; neighbours 4 O at 1.79–1.93 Å
O ×2 at 0.2751 0.0000 0.0321; neighbours 1 Li at 1.80 Å, 2 Mn at 1.91–2.05 Å, 4 Sr at 2.72–2.91 Å
O ×4 at 0.4958 0.7681 0.9974; neighbours 2 Mn at 1.97–2.27 Å, 4 Sr at 2.56–2.70 Å
O ×2 at 0.7266 0.0000 0.9744; neighbours 2 Mn at 1.89–2.05 Å, 4 Sr at 2.53–2.74 Å
O ×2 at 0.6878 0.0000 0.3134; neighbours 1 Ga at 1.81 Å, 1 Li at 1.89 Å, 2 Sr at 2.47 Å, 1 Mn at 2.62 Å
O ×2 at 0.3038 0.0000 0.7009; neighbours 1 Ga at 1.79 Å, 1 Mn at 2.20 Å, 4 Sr at 2.59–3.33 Å
O ×2 at 0.1156 0.0000 0.2897; neighbours 1 Ga at 1.82 Å, 1 Mn at 2.29 Å, 4 Sr at 2.56–3.33 Å
O ×2 at 0.8998 0.0000 0.7222; neighbours 1 Ga at 1.77 Å, 1 Mn at 2.17 Å, 4 Sr at 2.58–3.28 Å
O ×4 at 0.4968 0.8473 0.4918; neighbours 2 Ga at 1.93 Å, 1 Li at 2.26 Å, 2 Sr at 2.50–2.51 Å
Volume 259.0 Å³ per formula unit, formation energy -4697 kJ/mol

---

### K2CuTaF6
Space group P-1 (No. 2), 10 atoms in the conventional cell
Cell: a = 5.631 Å, b = 5.773 Å, c = 6.171 Å, α = 98.38 °, β = 113.90 °, γ = 113.07 °
K ×2 at 0.5195 0.2426 0.7754; neighbours 8 F at 2.62–3.23 Å
Ta ×1 at 0.0000 0.5000 0.5000; neighbours 6 F at 2.04–2.16 Å
Cu ×1 at 0.0000 0.0000 0.0000; neighbours 2 F at 1.91 Å
F ×2 at 0.1257 0.8263 0.8181; neighbours 1 Cu at 1.91 Å, 1 Ta at 2.16 Å, 2 K at 2.69 Å
F ×2 at 0.9087 0.6523 0.2165; neighbours 1 Ta at 2.04 Å, 3 K at 2.65–3.01 Å
F ×2 at 0.5543 0.2636 0.3666; neighbours 1 Ta at 2.04 Å, 3 K at 2.62–3.23 Å
Volume 157.3 Å³ per formula unit, formation energy -2443 kJ/mol

---

### Cu39S20
Space group P1 (No. 1), 59 atoms in the conventional cell
Cell: a = 9.999 Å, b = 10.068 Å, c = 10.780 Å, α = 105.76 °, β = 110.34 °, γ = 108.52 °
Cu ×1 at 0.2767 0.9707 0.6403; neighbours 4 S at 2.26–2.70 Å
Cu ×1 at 0.4536 0.0170 0.3657; neighbours 3 S at 2.24–2.31 Å
Cu ×1 at 0.8288 0.7044 0.1955; neighbours 2 S at 2.19 Å
Cu ×1 at 0.8765 0.8596 0.0142; neighbours 4 S at 2.31–2.95 Å
Cu ×1 at 0.0368 0.9043 0.8250; neighbours 3 S at 2.26–2.34 Å
Cu ×1 at 0.5921 0.7322 0.7775; neighbours 4 S at 2.27–2.47 Å
Cu ×1 at 0.9896 0.9510 0.5499; neighbours 2 S at 2.19–2.21 Å
Cu ×1 at 0.5982 0.7996 0.5619; neighbours 3 S at 2.33–2.49 Å
Cu ×1 at 0.6880 0.9185 0.3995; neighbours 3 S at 2.29–2.49 Å
Cu ×1 at 0.3008 0.6243 0.3780; neighbours 4 S at 2.37–2.49 Å
Cu ×1 at 0.7763 0.9499 0.1989; neighbours 4 S at 2.28–2.85 Å
Cu ×1 at 0.0651 0.6303 0.1729; neighbours 2 S at 2.21 Å
Cu ×1 at 0.5050 0.7063 0.1044; neighbours 4 S at 2.31–2.40 Å
Cu ×1 at 0.1461 0.4128 0.0673; neighbours 3 S at 2.30–2.52 Å
Cu ×1 at 0.2914 0.8145 0.0045; neighbours 4 S at 2.34–2.71 Å
Cu ×1 at 0.0111 0.5312 0.9017; neighbours 3 S at 2.27–2.42 Å
Cu ×1 at 0.1607 0.5726 0.7317; neighbours 4 S at 2.31–2.63 Å
Cu ×1 at 0.7179 0.4730 0.5381; neighbours 3 S at 2.27–2.35 Å
Cu ×1 at 0.0901 0.5723 0.4742; neighbours 4 S at 2.34–2.49 Å
Cu ×1 at 0.7553 0.6829 0.4230; neighbours 3 S at 2.27–2.60 Å
Cu ×1 at 0.7861 0.4056 0.3138; neighbours 3 S at 2.21–2.94 Å
Cu ×1 at 0.5095 0.4121 0.2563; neighbours 3 S at 2.26–2.34 Å
Cu ×1 at 0.8097 0.2747 0.9860; neighbours 4 S at 2.28–2.86 Å
Cu ×1 at 0.3426 0.3281 0.9551; neighbours 4 S at 2.37–2.46 Å
Cu ×1 at 0.6029 0.4002 0.9098; neighbours 4 S at 2.31–2.44 Å
Cu ×1 at 0.1290 0.2993 0.7203; neighbours 3 S at 2.26–2.38 Å
Cu ×1 at 0.7470 0.5689 0.8012; neighbours 3 S at 2.28–2.57 Å
Cu ×1 at 0.2405 0.3137 0.5454; neighbours 3 S at 2.30–2.37 Å, 1 Cu at 2.46 Å
Cu ×1 at 0.5000 0.2775 0.6071; neighbours 3 S at 2.32–2.39 Å
Cu ×1 at 0.9296 0.1921 0.4380; neighbours 3 S at 2.21–2.63 Å
Cu ×1 at 0.4171 0.4467 0.4604; neighbours 2 S at 2.19–2.22 Å, 1 Cu at 2.46 Å
Cu ×1 at 0.6515 0.1191 0.1054; neighbours 3 S at 2.27–2.35 Å
Cu ×1 at 0.1131 0.2333 0.2037; neighbours 3 S at 2.27–2.36 Å
Cu ×1 at 0.8847 0.0685 0.8331; neighbours 3 S at 2.26–2.40 Å
Cu ×1 at 0.3605 0.0778 0.9682; neighbours 3 S at 2.30–2.49 Å
Cu ×1 at 0.4748 0.9154 0.8336; neighbours 2 S at 2.20 Å
Cu ×1 at 0.6558 0.0892 0.6326; neighbours 3 S at 2.27–2.32 Å
Cu ×1 at 0.1574 0.9188 0.3494; neighbours 4 S at 2.34–2.68 Å
Cu ×1 at 0.2389 0.0501 0.1680; neighbours 3 S at 2.28–2.38 Å
S ×1 at 0.7388 0.0087 0.9479; neighbours 7 Cu at 2.21–2.85 Å
S ×1 at 0.3979 0.9005 0.5039; neighbours 6 Cu at 2.24–2.50 Å
S ×1 at 0.5510 0.9627 0.2024; neighbours 6 Cu at 2.28–2.34 Å
S ×1 at 0.0808 0.7890 0.0662; neighbours 6 Cu at 2.21–2.68 Å
S ×1 at 0.2202 0.8338 0.7784; neighbours 6 Cu at 2.20–2.37 Å
S ×1 at 0.7794 0.7196 0.6792; neighbours 6 Cu at 2.26–2.60 Å
S ×1 at 0.9914 0.7425 0.4154; neighbours 6 Cu at 2.20–2.70 Å
S ×1 at 0.4982 0.6401 0.3008; neighbours 6 Cu at 2.26–2.49 Å
S ×1 at 0.6444 0.6543 0.9815; neighbours 7 Cu at 2.19–2.77 Å
S ×1 at 0.2424 0.5173 0.9322; neighbours 7 Cu at 2.28–2.71 Å
S ×1 at 0.3355 0.5732 0.5974; neighbours 6 Cu at 2.22–2.63 Å
S ×1 at 0.9131 0.4083 0.5289; neighbours 5 Cu at 2.21–2.37 Å
S ×1 at 0.0318 0.4252 0.2198; neighbours 7 Cu at 2.21–2.94 Å
S ×1 at 0.5905 0.3148 0.0889; neighbours 7 Cu at 2.21–2.86 Å
S ×1 at 0.7546 0.3437 0.7966; neighbours 6 Cu at 2.27–2.38 Å
S ×1 at 0.3295 0.2230 0.7154; neighbours 6 Cu at 2.26–2.45 Å
S ×1 at 0.4675 0.2539 0.3771; neighbours 6 Cu at 2.19–2.35 Å
S ×1 at 0.0484 0.0898 0.3227; neighbours 6 Cu at 2.26–2.95 Å
S ×1 at 0.1603 0.1596 0.0024; neighbours 7 Cu at 2.34–2.52 Å
S ×1 at 0.8878 0.0953 0.6313; neighbours 6 Cu at 2.19–2.63 Å
Volume 871.3 Å³ per formula unit, formation energy -1355 kJ/mol